Mixtures of solids and their lowest-energy products at 0 K (calculated)

2 Cr2O3 + 3 Zr = 4 Cr + 3 ZrO2   -10.70 ± 0.3 eV
CsBr + Sn: no products of lower energy found
Ag2S + CeS2: no products of lower energy found
3 MnCl2 + 2 Tm = 3 Mn + 2 TmCl3   -5.42 ± 0.2 eV
Li2S + Na: no products of lower energy found
NH3 + 2 Nd = NdH3 + NdN   -4.45 ± 0.5 eV

* * *

Sb2O3 + 6 Na -> Na3Sb + Na3SbO3
Formation energies (kcal/mol): Sb2O3 −171; Na 0; Na3Sb −50; Na3SbO3 −286.
ΔE = 1×(−50) + 1×(−286) − 1×(−171) − 6×(0) = −165 ± 5 kcal/mol

ErI3 + TmI3: no products of lower energy found

2 Tl2Te3 + Ho2Te3 -> 3 Te + 2 TlTe + 2 HoTlTe2
Formation energies (kcal/mol): Tl2Te3 −19.41; Ho2Te3 −189.93; Te 0.00; TlTe −9.78; HoTlTe2 −109.76.
ΔE = 3×(0.00) + 2×(−9.78) + 2×(−109.76) − 2×(−19.41) − 1×(−189.93) ≈ −10 ± 13 kcal/mol

ZrCl4 + Os: no products of lower energy found

Co2S3 + 3 Cd -> 2 Co + 3 CdS
Formation energies (kcal/mol): Co2S3 −60; Cd 0; Co 0; CdS −37.
ΔE = 2×(0) + 3×(−37) − 1×(−60) − 3×(0) = −51 ± 6 kcal/mol

MnO + Pb: no products of lower energy found

3 Cs2O + 2 Gd -> 6 Cs + Gd2O3
Formation energies (kcal/mol): Cs2O −81.1; Gd 0.0; Cs 0.0; Gd2O3 −439.6.
ΔE = 6×(0.0) + 1×(−439.6) − 3×(−81.1) − 2×(0.0) ≈ −196 ± 5 kcal/mol

Ag2Te + CdTe: no products of lower energy found

2 FeF3 + Cd -> CdF2 + 2 FeF2
Formation energies (kcal/mol): FeF3 −238.2; Cd 0.0; CdF2 −168.6; FeF2 −170.7.
ΔE = 1×(−168.6) + 2×(−170.7) − 2×(−238.2) − 1×(0.0) ≈ −34 ± 4 kcal/mol

AcBr3 + FeBr3: no products of lower energy found

* * *

Ga2O3 + MnO: no products of lower energy found
LaBr3 + 3 Rb ⟶ La + 3 RbBr   -281 ± 13 kJ/mol
3 Tl2Te + 2 Pu ⟶ 6 Tl + Pu2Te3   -479 ± 40 kJ/mol
EuSe + Rh2Se3: no products of lower energy found

* * *

RbBr + Sr: no products of lower energy found
6 Ce2O3 + 3 Cs2O ⟶ 6 Cs + Ce5O9 + Ce7O12   -2.05 ± 0.8 eV
2 AuF3 + 3 Pd ⟶ 2 Au + 3 PdF2   -3.53 ± 0.2 eV
NiF2 + Mn ⟶ Ni + MnF2   -2.13 ± 0.08 eV
Ag2Se + ZrSe2: no products of lower energy found
ReF7 + RbF: no products of lower energy found

* * *

CeF3 + HF: no products of lower energy found

CdO + Sc2O3: no products of lower energy found

XeF6 + 2 Au → Xe + 2 AuF3
Formation energies (eV): XeF6 -3.48; Au 0.00; Xe 0.00; AuF3 -3.84.
ΔE = 1×(0.00) + 2×(-3.84) − 1×(-3.48) − 2×(0.00) = -4.20 ± 0.18 eV

AuBr3 + YBr3: no products of lower energy found

* * *

3 XeF4 + 4 Rh → 3 Xe + 4 RhF3
Formation energies (kcal/mol): XeF4 −62.7; Rh 0.0; Xe 0.0; RhF3 −151.5.
ΔE = 3×(0.0) + 4×(−151.5) − 3×(−62.7) − 4×(0.0) ≈ −418 ± 9 kcal/mol

BiI3 + KI: no products of lower energy found

Cs2Se + Tb2Se3: no products of lower energy found

La2S3 + Gd2S3: no products of lower energy found